## Crystal structure (calculated, ±1.2 kcal/mol per atom)

Ba2Cu3P4
Space group Ibam (No. 72), 36 atoms in the conventional cell
Cell: a = 9.314 Å, b = 12.300 Å, c = 6.157 Å
Ba ×8 at 0.7039 0.6097 0.0000
Cu ×4 at 0.0000 0.5000 0.2500
Cu ×8 at 0.0000 0.7211 0.7500
P ×8 at 0.8657 0.3786 0.0000
P ×8 at 0.1313 0.1573 0.0000
Volume 176.3 Å³ per formula unit, formation energy -150 kcal/mol